# Crystal structures (calculated, from a machine-learned potential, ±1.2 kcal/mol per atom)

### Mg6Si5
Space group Pm (No. 6), 22 atoms in the conventional cell
Cell: a = 6.859 Å, b = 3.919 Å, c = 15.648 Å, β = 98.77 °
Mg ×1 at 0.0006 0.5000 0.9644; neighbours 1 Si at 2.83 Å, 9 Mg at 3.06–3.28 Å
Mg ×1 at 0.4263 0.0000 0.5068; neighbours 4 Si at 2.69–2.81 Å, 8 Mg at 3.08–3.20 Å
Mg ×1 at 0.6596 0.5000 0.6481; neighbours 8 Si at 2.80–3.12 Å, 4 Mg at 3.20–3.41 Å
Mg ×1 at 0.2253 0.5000 0.3655; neighbours 7 Si at 2.71–3.02 Å, 4 Mg at 3.12–3.35 Å
Mg ×1 at 0.5370 0.5000 0.2030; neighbours 7 Si at 2.90–2.98 Å, 5 Mg at 3.13–3.51 Å
Mg ×1 at 0.7237 0.0000 0.8282; neighbours 6 Si at 2.88–3.14 Å, 7 Mg at 3.25–3.44 Å
Mg ×1 at 0.1323 0.5000 0.5692; neighbours 8 Si at 2.84–2.95 Å, 4 Mg at 3.08–3.36 Å
Mg ×1 at 0.7142 0.5000 0.4256; neighbours 8 Si at 2.75–2.99 Å, 5 Mg at 3.18–3.51 Å
Mg ×1 at 0.8143 0.0000 0.0913; neighbours 3 Si at 2.86–3.14 Å, 7 Mg at 3.14–3.39 Å
Mg ×1 at 0.2466 0.0000 0.8706; neighbours 5 Si at 2.76–3.00 Å, 6 Mg at 2.97–3.44 Å
Mg ×1 at 0.5542 0.5000 0.9652; neighbours 1 Si at 2.88 Å, 9 Mg at 3.06–3.25 Å
Mg ×1 at 0.3237 0.0000 0.0629; neighbours 1 Si at 2.64 Å, 8 Mg at 2.97–3.33 Å
Si ×1 at 0.0218 0.0000 0.4399; neighbours 2 Si at 2.39–2.46 Å, 7 Mg at 2.76–2.86 Å
Si ×1 at 0.8207 0.0000 0.5522; neighbours 2 Si at 2.38–2.39 Å, 7 Mg at 2.69–2.88 Å
Si ×1 at 0.0035 0.5000 0.7837; neighbours 2 Si at 2.44 Å, 6 Mg at 2.79–2.92 Å
Si ×1 at 0.9648 0.5000 0.2171; neighbours 4 Si at 2.59–2.61 Å, 4 Mg at 2.71–2.91 Å
Si ×1 at 0.4889 0.0000 0.3346; neighbours 2 Si at 2.40–2.44 Å, 7 Mg at 2.75–2.90 Å
Si ×1 at 0.3702 0.0000 0.6811; neighbours 3 Si at 2.47–2.51 Å, 6 Mg at 2.81–3.08 Å
Si ×1 at 0.4173 0.5000 0.7820; neighbours 2 Si at 2.51 Å, 6 Mg at 2.76–2.88 Å
Si ×1 at 0.8197 0.0000 0.2954; neighbours 4 Si at 2.44–2.59 Å, 4 Mg at 2.97–2.99 Å
Si ×1 at 0.2167 0.0000 0.2179; neighbours 3 Si at 2.40–2.61 Å, 6 Mg at 2.64–3.14 Å
Si ×1 at 0.0151 0.0000 0.6916; neighbours 4 Si at 2.38–2.47 Å, 6 Mg at 2.94–3.14 Å
Volume 207.8 Å³ per formula unit, formation energy 23 kcal/mol

---

### Ba3WO6
Space group Pm (No. 6), 20 atoms in the conventional cell
Cell: a = 6.480 Å, b = 7.892 Å, c = 6.707 Å, β = 95.05 °
Ba ×2 at 0.0290 0.7681 0.0246; neighbours 8 O at 2.53–3.37 Å
Ba ×1 at 0.9293 0.5000 0.5386; neighbours 7 O at 2.52–3.54 Å
Ba ×2 at 0.4496 0.7735 0.4140; neighbours 8 O at 2.58–2.96 Å
Ba ×1 at 0.5522 0.0000 0.9089; neighbours 7 O at 2.45–2.76 Å
W ×1 at 0.9514 0.0000 0.5149; neighbours 6 O at 1.89–1.98 Å
W ×1 at 0.4732 0.5000 0.9603; neighbours 5 O at 1.81–1.96 Å
O ×2 at 0.0505 0.2144 0.4022; neighbours 1 W at 1.98 Å, 3 Ba at 2.53–2.58 Å
O ×2 at 0.8068 0.8408 0.6750; neighbours 1 W at 1.95 Å, 4 Ba at 2.69–2.97 Å
O ×1 at 0.7564 0.0000 0.2884; neighbours 1 W at 1.89 Å, 5 Ba at 2.76–3.19 Å
O ×2 at 0.6126 0.6865 0.0526; neighbours 1 W at 1.81 Å, 3 Ba at 2.67–2.81 Å
O ×1 at 0.5613 0.5000 0.7048; neighbours 1 W at 1.85 Å, 3 Ba at 2.72–2.96 Å
O ×1 at 0.2812 0.0000 0.1418; neighbours 5 Ba at 2.45–2.71 Å
O ×1 at 0.3168 0.5000 0.1977; neighbours 1 W at 1.96 Å, 5 Ba at 2.70–3.54 Å
O ×1 at 0.1988 0.5000 0.8328; neighbours 1 W at 1.90 Å, 3 Ba at 2.52–2.76 Å
O ×1 at 0.2201 0.0000 0.6616; neighbours 1 W at 1.92 Å, 5 Ba at 2.60–3.37 Å
Volume 170.8 Å³ per formula unit, formation energy -650 kcal/mol

---

### PrY3
Space group P6_3/mmc (No. 194), 8 atoms in the conventional cell
Cell: a = 7.316 Å, c = 5.753 Å
Pr ×2 at 0.3333 0.6667 0.7500; neighbours 12 Y at 3.57–3.66 Å
Y ×6 at 0.8339 0.1661 0.7500; neighbours 8 Y at 3.56–3.67 Å, 4 Pr at 3.57–3.66 Å
Volume 133.3 Å³ per formula unit, formation energy 3 kcal/mol
Same arrangement of atoms: Pb3Sb, PmNd3, Eu3Lu, RuAu3

---

### Er2Cu11Ga6
Space group R-3m (No. 166), 57 atoms in the conventional cell
Cell: a = 8.660 Å, c = 12.515 Å
Er ×6 at 0.6667 0.3333 0.9910; neighbours 10 Cu at 3.04–3.33 Å, 9 Ga at 3.14–3.36 Å, 1 Er at 3.95 Å
Ga ×18 at 0.0105 0.5053 0.8478; neighbours 7 Cu at 2.47–2.63 Å, 2 Ga at 2.60 Å, 3 Er at 3.14–3.36 Å
Cu ×6 at 0.6667 0.3333 0.2341; neighbours 10 Cu at 2.48–2.84 Å, 3 Ga at 2.63 Å, 1 Er at 3.04 Å
Cu ×9 at 0.5000 0.5000 0.5000; neighbours 6 Cu at 2.46–2.64 Å, 4 Ga at 2.47 Å, 2 Er at 3.33 Å
Cu ×18 at 0.2956 0.2956 0.0000; neighbours 6 Cu at 2.46–2.84 Å, 4 Ga at 2.60 Å, 2 Er at 3.07 Å
Volume 270.9 Å³ per formula unit, formation energy -136 kcal/mol

---

### Cu9As4
Space group P-43m (No. 215), 52 atoms in the conventional cell
Cell: a = 8.896 Å
Cu ×4 at 0.8250 0.1750 0.1750; neighbours 4 As at 2.48–2.83 Å, 9 Cu at 2.63–2.73 Å
Cu ×6 at 0.1440 0.5000 0.5000; neighbours 7 Cu at 2.56–2.91 Å, 6 As at 2.61–2.91 Å
Cu ×6 at 0.3519 0.0000 0.0000; neighbours 9 Cu at 2.49–2.71 Å, 4 As at 2.77 Å
Cu ×12 at 0.8247 0.8247 0.5179; neighbours 8 Cu at 2.49–3.14 Å, 5 As at 2.55–2.69 Å
Cu ×4 at 0.3435 0.6565 0.6565; neighbours 6 Cu at 2.62–2.65 Å, 6 As at 2.66–2.80 Å
Cu ×4 at 0.1025 0.8975 0.8975; neighbours 9 Cu at 2.57–2.63 Å, 3 As at 2.63 Å
As ×4 at 0.6413 0.6413 0.6413; neighbours 10 Cu at 2.56–2.83 Å
As ×12 at 0.3056 0.9668 0.6944; neighbours 11 Cu at 2.48–2.91 Å
Volume 176.0 Å³ per formula unit, formation energy 15 kcal/mol
Same arrangement of atoms: Cu9Ga4

---

### Li4CrWTe2O12
Space group P1 (No. 1), 40 atoms in the conventional cell
Cell: a = 7.390 Å, b = 7.397 Å, c = 7.398 Å, α = 86.48 °, β = 86.64 °, γ = 86.32 °
Li ×1 at 0.3089 0.2816 0.2760; neighbours 6 O at 1.90–2.41 Å
Li ×1 at 0.3056 0.7814 0.7811; neighbours 5 O at 1.91–2.22 Å
Li ×1 at 0.7688 0.3036 0.7978; neighbours 6 O at 1.91–2.46 Å
Li ×1 at 0.7557 0.7830 0.2807; neighbours 4 O at 1.90–2.26 Å
Li ×1 at 0.7556 0.7685 0.7799; neighbours 4 O at 1.86–2.25 Å
Li ×1 at 0.7654 0.2730 0.2888; neighbours 5 O at 1.89–2.37 Å
Li ×1 at 0.3088 0.7980 0.2897; neighbours 6 O at 1.93–2.25 Å
Li ×1 at 0.3167 0.3011 0.7993; neighbours 6 O at 2.01–2.32 Å
Cr ×1 at 0.4981 0.0041 0.5028; neighbours 6 O at 1.95–2.04 Å
Cr ×1 at 0.5037 0.5075 0.0062; neighbours 6 O at 1.91–2.10 Å
Te ×1 at 0.5043 0.4992 0.5021; neighbours 6 O at 1.88–2.06 Å
Te ×1 at 0.5075 0.9977 0.0002; neighbours 6 O at 1.87–2.09 Å
Te ×1 at 0.0075 0.5118 0.0115; neighbours 5 O at 1.92–2.43 Å
Te ×1 at 0.9983 0.0057 0.5016; neighbours 6 O at 1.86–2.03 Å
W ×1 at 0.0088 0.5039 0.5014; neighbours 6 O at 1.75–2.07 Å
W ×1 at 0.0049 0.0020 0.0052; neighbours 6 O at 1.76–2.05 Å
O ×1 at 0.4285 0.2588 0.5506; neighbours 1 Te at 1.90 Å, 1 Cr at 1.97 Å, 2 Li at 2.01–2.26 Å
O ×1 at 0.4218 0.7635 0.0519; neighbours 1 Te at 1.89 Å, 2 Li at 1.93–2.22 Å, 1 Cr at 1.99 Å
O ×1 at 0.7531 0.4345 0.5573; neighbours 1 Te at 1.93 Å, 2 Li at 1.98–2.37 Å, 1 W at 2.00 Å
O ×1 at 0.7504 0.9078 0.0428; neighbours 1 Te at 1.91 Å, 2 Li at 1.94–2.25 Å, 1 W at 2.05 Å
O ×1 at 0.0761 0.3992 0.7074; neighbours 1 W at 1.75 Å, 2 Li at 2.02–2.46 Å
O ×1 at 0.0561 0.9226 0.2473; neighbours 1 W at 1.90 Å, 1 Te at 2.03 Å, 1 Li at 2.06 Å
O ×1 at 0.4226 0.5483 0.7405; neighbours 1 Te at 1.88 Å, 2 Li at 1.91–2.05 Å, 1 Cr at 2.09 Å
O ×1 at 0.4362 0.0516 0.2418; neighbours 1 Te at 1.89 Å, 2 Li at 1.91–2.15 Å, 1 Cr at 2.02 Å
O ×1 at 0.8982 0.2095 0.0688; neighbours 1 W at 1.76 Å, 2 Li at 1.92–2.32 Å, 1 Te at 2.43 Å
O ×1 at 0.9379 0.7464 0.5646; neighbours 1 W at 1.91 Å, 1 Te at 2.02 Å, 1 Li at 2.03 Å
O ×1 at 0.7474 0.5510 0.9203; neighbours 2 Li at 1.86–2.08 Å, 1 Cr at 1.91 Å, 1 Te at 2.07 Å
O ×1 at 0.7584 0.0414 0.4276; neighbours 1 Te at 1.88 Å, 2 Li at 1.94–2.26 Å, 1 Cr at 2.00 Å
O ×1 at 0.2595 0.4402 0.0706; neighbours 2 Li at 1.90–2.32 Å, 1 Cr at 1.93 Å, 1 Te at 1.97 Å
O ×1 at 0.2373 0.9328 0.5507; neighbours 1 Te at 1.86 Å, 1 Cr at 2.04 Å, 2 Li at 2.05–2.25 Å
O ×1 at 0.0630 0.7552 0.9256; neighbours 1 Te at 1.93 Å, 1 W at 1.97 Å, 1 Li at 2.05 Å
O ×1 at 0.0445 0.2466 0.4042; neighbours 1 Te at 1.92 Å, 1 W at 2.07 Å, 2 Li at 2.15–2.27 Å
O ×1 at 0.5598 0.4355 0.2611; neighbours 1 Te at 1.89 Å, 2 Li at 1.89–2.23 Å, 1 Cr at 1.99 Å
O ×1 at 0.5401 0.9301 0.7551; neighbours 1 Te at 1.91 Å, 2 Li at 1.94–2.11 Å, 1 Cr at 1.95 Å
O ×1 at 0.9257 0.5705 0.2534; neighbours 1 Te at 1.92 Å, 1 Li at 1.96 Å, 1 W at 1.99 Å
O ×1 at 0.9291 0.0617 0.7456; neighbours 1 Te at 1.91 Å, 1 W at 2.05 Å, 1 Li at 2.12 Å
O ×1 at 0.2431 0.5610 0.4239; neighbours 1 W at 1.86 Å, 2 Li at 2.03–2.41 Å, 1 Te at 2.06 Å
O ×1 at 0.2377 0.0689 0.9404; neighbours 1 W at 1.85 Å, 1 Li at 2.05 Å, 1 Te at 2.09 Å
O ×1 at 0.5461 0.7440 0.4358; neighbours 1 Te at 1.89 Å, 2 Li at 1.90–2.12 Å, 1 Cr at 2.02 Å
O ×1 at 0.5513 0.2393 0.9309; neighbours 1 Te at 1.87 Å, 2 Li at 1.91–2.05 Å, 1 Cr at 2.10 Å
Volume 201.1 Å³ per formula unit, formation energy -862 kcal/mol

---

### La3Se4
Space group I-43d (No. 220), 28 atoms in the conventional cell
Cell: a = 9.003 Å
La ×12 at 0.0000 0.7500 0.1250; neighbours 8 Se at 3.05–3.19 Å
Se ×16 at 0.3260 0.3260 0.3260; neighbours 6 La at 3.05–3.19 Å
Volume 182.4 Å³ per formula unit, formation energy -366 kcal/mol
Same arrangement of atoms: Nd3S4, Tb3Se4, La3S4, Pr3Se4

---

### PrTl
Space group Pm-3m (No. 221), 2 atoms in the conventional cell
Cell: a = 3.852 Å
Pr ×1 at 0.0000 0.0000 0.0000; neighbours 8 Tl at 3.34 Å, 6 Pr at 3.85 Å
Tl ×1 at 0.5000 0.5000 0.5000; neighbours 8 Pr at 3.34 Å
Volume 57.2 Å³ per formula unit, formation energy -27 kcal/mol
Same arrangement of atoms: YP, ErP, LiBe, RuSi

---

# Crystal structures (±0.05 eV per atom)

### LaNd3
Space group P6_3/mmc (No. 194), 8 atoms in the conventional cell
Cell: a = 7.349 Å, c = 5.893 Å
La ×2; neighbours 12 Nd at 3.65–3.67 Å, 6 La at 5.17 Å
Nd ×6; neighbours 8 Nd at 3.62–3.72 Å, 4 La at 3.65–3.67 Å
Volume 137.8 Å³ per formula unit, formation energy 0.15 eV per formula unit
Same arrangement of atoms: NbCo3, Lu3Th, HfRu3

### TbCu2Al3
Space group P6/mmm (No. 191), 6 atoms in the conventional cell
Cell: a = 5.317 Å, c = 4.048 Å
Tb ×1; neighbours 6 Cu at 3.07 Å, 12 Al at 3.34 Å, 2 Tb at 4.05 Å
Al ×3; neighbours 4 Cu at 2.54 Å, 4 Al at 2.66 Å, 4 Tb at 3.34 Å
Cu ×2; neighbours 6 Al at 2.54 Å, 3 Cu at 3.07 Å, 3 Tb at 3.07 Å
Volume 99.1 Å³ per formula unit, formation energy -2.72 eV per formula unit
Same arrangement of atoms: CePt2Al3, CePd2Zn3, LaNi2Zn3, NpPd2Al3

### ScAuGe
Space group P6_3mc (No. 186), 6 atoms in the conventional cell
Cell: a = 4.294 Å, c = 6.809 Å
Sc ×2; neighbours 6 Au at 2.82–3.22 Å, 6 Ge at 2.84–3.20 Å, 2 Sc at 3.40 Å
Ge ×2; neighbours 4 Au at 2.57–2.74 Å, 6 Sc at 2.84–3.20 Å
Au ×2; neighbours 4 Ge at 2.57–2.74 Å, 6 Sc at 2.82–3.22 Å
Volume 54.4 Å³ per formula unit, formation energy -2.26 eV per formula unit
Same arrangement of atoms: CaHgPb, EuCdPb, CaHgSn, YbHgSn

### TlAlFe2F2
Space group Cm (No. 8), 24 atoms in the conventional cell
Cell: a = 10.129 Å, b = 5.330 Å, c = 7.900 Å, β = 121.59 °
Al ×2; neighbours 2 F at 1.70–1.81 Å
Al ×2; neighbours 1 F at 1.70 Å
Tl ×2; neighbours 3 F at 2.67–3.02 Å
Tl ×2; neighbours 4 F at 2.66–2.91 Å
Fe ×4; neighbours 1 F at 2.18 Å, 3 Fe at 2.41–2.64 Å
Fe ×2; neighbours 1 F at 1.98 Å, 2 Fe at 2.41 Å
Fe ×2; neighbours 1 F at 1.98 Å, 2 Fe at 2.41 Å
F ×2; neighbours 1 Al at 1.70 Å, 2 Tl at 2.66 Å
F ×2; neighbours 1 Al at 1.81 Å, 2 Fe at 2.18 Å, 1 Tl at 2.77 Å
F ×2; neighbours 1 Al at 1.70 Å, 2 Tl at 2.83–2.94 Å
F ×2; neighbours 2 Fe at 1.98 Å, 2 Tl at 2.91–3.02 Å
Volume 90.8 Å³ per formula unit, formation energy -5.80 eV per formula unit